## Crystal structure (computed, from a machine-learned potential, ±0.05 eV/atom)

### PmNdRu2
Space group Fm-3m (No. 225), 16 atoms in the conventional cell
Cell: a = 6.884 Å
Pm ×4 at 0.5000 0.0000 0.5000; neighbours 8 Ru at 2.98 Å, 6 Nd at 3.44 Å, 12 Pm at 4.87 Å
Nd ×4 at 0.0000 0.5000 0.0000; neighbours 8 Ru at 2.98 Å, 6 Pm at 3.44 Å, 12 Nd at 4.87 Å
Ru ×8 at 0.7500 0.7500 0.2500; neighbours 4 Nd at 2.98 Å, 4 Pm at 2.98 Å, 6 Ru at 3.44 Å
Volume 81.5 Å³ per formula unit, formation energy -0.146 eV/atom

---

## Crystal structures

Na2CaH10C2O11
Space group C2/c (No. 15), 104 atoms in the conventional cell
Cell: a = 14.361 Å, b = 7.597 Å, c = 11.128 Å, β = 127.66 °
Na ×8 at 0.9134 0.1853 0.0118; neighbours 6 O at 2.31–2.58 Å
Ca ×4 at 0.0000 0.1914 0.7500; neighbours 8 O at 2.37–2.57 Å
H ×8 at 0.8230 0.4084 0.7488; neighbours 1 O at 0.99 Å
H ×8 at 0.7846 0.4333 0.5834; neighbours 1 O at 0.99 Å
H ×8 at 0.3839 0.8984 0.4538; neighbours 1 O at 0.98 Å
H ×8 at 0.3925 0.6991 0.4241; neighbours 1 O at 0.97 Å
H ×8 at 0.9394 0.5962 0.7297; neighbours 1 O at 0.98 Å
C ×8 at 0.8137 0.9716 0.6829; neighbours 3 O at 1.28 Å
O ×8 at 0.8962 0.9988 0.8250; neighbours 1 C at 1.29 Å, 2 Na at 2.40–2.58 Å, 1 Ca at 2.57 Å
O ×8 at 0.5673 0.2071 0.5007; neighbours 2 H at 0.97 Å, 1 Na at 2.43 Å, 1 Ca at 2.45 Å
O ×8 at 0.8528 0.5943 0.1889; neighbours 2 H at 0.99 Å, 1 Ca at 2.41 Å
O ×8 at 0.7125 0.9143 0.6352; neighbours 1 C at 1.28 Å, 1 Na at 2.31 Å
O ×8 at 0.1656 0.0074 0.9120; neighbours 1 C at 1.29 Å, 1 Na at 2.31 Å, 1 Ca at 2.37 Å
O ×4 at 0.0000 0.6778 0.7500; neighbours 2 H at 0.98 Å, 2 Na at 2.37 Å
Volume 240.3 Å³ per formula unit, formation energy -1.595 eV/atom

---

KPrP4O12
Space group C2/c (No. 15), 72 atoms in the conventional cell
Cell: a = 7.847 Å, b = 12.329 Å, c = 10.615 Å, β = 110.29 °
K ×4 at 0.5000 0.8178 0.2500; neighbours 10 O at 2.73–3.37 Å
Pr ×4 at 0.5000 0.8798 0.7500; neighbours 8 O at 2.44–2.46 Å
P ×8 at 0.5405 0.3279 0.5024; neighbours 4 O at 1.49–1.60 Å
P ×8 at 0.2149 0.0212 0.4391; neighbours 4 O at 1.47–1.60 Å
O ×8 at 0.4359 0.2430 0.4076; neighbours 1 P at 1.49 Å, 1 Pr at 2.44 Å, 1 K at 3.37 Å
O ×8 at 0.5685 0.4257 0.4153; neighbours 2 P at 1.58–1.60 Å
O ×8 at 0.2096 0.7963 0.6130; neighbours 1 P at 1.49 Å, 1 Pr at 2.46 Å, 1 K at 2.91 Å
O ×8 at 0.4110 0.3748 0.5775; neighbours 2 P at 1.59 Å, 1 K at 2.93 Å
O ×8 at 0.3445 0.0151 0.5794; neighbours 1 P at 1.49 Å, 1 Pr at 2.45 Å, 1 K at 2.73 Å
O ×8 at 0.2808 0.0212 0.3248; neighbours 1 P at 1.47 Å, 1 Pr at 2.46 Å, 1 K at 3.29 Å
Volume 240.8 Å³ per formula unit, formation energy -2.773 eV/atom

---

MgHf3
Space group I4/mmm (No. 139), 8 atoms in the conventional cell
Cell: a = 4.380 Å, c = 9.014 Å
Hf ×2 at 0.5000 0.5000 0.0000; neighbours 4 Mg at 3.10 Å, 8 Hf at 3.14 Å
Hf ×4 at 0.0000 0.5000 0.7500; neighbours 8 Hf at 3.10–3.14 Å, 4 Mg at 3.14 Å
Mg ×2 at 0.0000 0.0000 0.0000; neighbours 12 Hf at 3.10–3.14 Å
Volume 86.5 Å³ per formula unit, formation energy 0.095 eV/atom

---

AlGaN2
Space group P3m1 (No. 156), 4 atoms in the conventional cell
Cell: a = 3.140 Å, c = 5.083 Å
Al ×1 at 0.3333 0.6667 0.9993; neighbours 4 N at 1.89 Å
Ga ×1 at 0.0000 0.0000 0.4977; neighbours 4 N at 1.93–1.96 Å
N ×1 at 0.0000 0.0000 0.1120; neighbours 3 Al at 1.90 Å, 1 Ga at 1.96 Å
N ×1 at 0.3333 0.6667 0.6274; neighbours 1 Al at 1.89 Å, 3 Ga at 1.93 Å
Volume 43.4 Å³ per formula unit, formation energy -1.147 eV/atom

---

PdSn4
Space group Ccce (No. 68), 20 atoms in the conventional cell, origin choice 2
Cell: a = 6.392 Å, b = 11.373 Å, c = 6.352 Å
Sn ×16 at 0.3318 0.8771 0.0810; neighbours 2 Pd at 2.77 Å, 7 Sn at 2.98–3.36 Å
Pd ×4 at 0.5000 0.7500 0.7500; neighbours 8 Sn at 2.77 Å
Volume 115.4 Å³ per formula unit, formation energy -0.264 eV/atom

---

Ca6Mg2CoAs6O30
Space group P-1 (No. 2), 45 atoms in the conventional cell
Cell: a = 6.218 Å, b = 8.661 Å, c = 11.133 Å, α = 88.51 °, β = 88.55 °, γ = 87.95 °
Ca ×2 at 0.8245 0.6068 0.8875; neighbours 7 O at 2.27–2.68 Å
Ca ×2 at 0.5564 0.8894 0.1856; neighbours 7 O at 2.28–2.68 Å
Ca ×2 at 0.1971 0.2402 0.5263; neighbours 6 O at 2.33–2.42 Å
Mg ×2 at 0.6867 0.3320 0.3418; neighbours 6 O at 2.02–2.20 Å
Co ×1 at 0.0000 0.0000 0.0000; neighbours 6 O at 1.70–1.98 Å
As ×2 at 0.6566 0.2806 0.0586; neighbours 4 O at 1.65–1.73 Å
As ×2 at 0.3089 0.5987 0.3778; neighbours 4 O at 1.68–1.70 Å
As ×2 at 0.9567 0.9479 0.7224; neighbours 4 O at 1.67–1.72 Å
O ×2 at 0.7466 0.0902 0.0748; neighbours 1 As at 1.73 Å, 1 Co at 1.91 Å, 1 Ca at 2.43 Å
O ×2 at 0.3992 0.4170 0.4107; neighbours 1 As at 1.69 Å, 1 Mg at 2.05 Å, 1 Ca at 2.35 Å
O ×2 at 0.0371 0.7610 0.7362; neighbours 1 As at 1.68 Å, 1 Mg at 2.05 Å, 1 Ca at 2.50 Å
O ×2 at 0.4699 0.8892 0.6794; neighbours 1 Mg at 2.20 Å, 1 Ca at 2.47 Å
O ×2 at 0.0967 0.1739 0.9554; neighbours 1 Co at 1.70 Å, 2 Ca at 2.68 Å
O ×2 at 0.8516 0.5432 0.3409; neighbours 1 Mg at 2.13 Å, 1 Ca at 2.42 Å
O ×2 at 0.5231 0.3219 0.1884; neighbours 1 As at 1.69 Å, 1 Mg at 2.02 Å, 1 Ca at 2.39 Å
O ×2 at 0.1646 0.6681 0.4970; neighbours 1 As at 1.69 Å, 1 Mg at 2.04 Å, 1 Ca at 2.38 Å
O ×2 at 0.8240 0.9960 0.8549; neighbours 1 As at 1.72 Å, 1 Co at 1.98 Å, 1 Ca at 2.58 Å
O ×2 at 0.4663 0.2932 0.9564; neighbours 1 As at 1.66 Å, 2 Ca at 2.28–2.62 Å
O ×2 at 0.1491 0.5918 0.2563; neighbours 1 As at 1.70 Å, 1 Ca at 2.38 Å
O ×2 at 0.7792 0.9634 0.6102; neighbours 1 As at 1.69 Å, 1 Ca at 2.36 Å
O ×2 at 0.8456 0.4062 0.0299; neighbours 1 As at 1.65 Å, 2 Ca at 2.27–2.32 Å
O ×2 at 0.5102 0.7171 0.3434; neighbours 1 As at 1.68 Å, 2 Ca at 2.29–2.40 Å
O ×2 at 0.1530 0.0699 0.6895; neighbours 1 As at 1.67 Å, 2 Ca at 2.33–2.35 Å
Volume 598.8 Å³ per formula unit, formation energy -1.819 eV/atom

---

K2LiS2O4F2
Space group P1 (No. 1), 11 atoms in the conventional cell
Cell: a = 5.148 Å, b = 6.716 Å, c = 6.728 Å, α = 62.49 °, β = 89.79 °, γ = 88.40 °
K ×1 at 0.2533 0.0647 0.7695; neighbours 3 O at 2.63–3.22 Å, 3 F at 2.66–3.21 Å
K ×1 at 0.7416 0.9875 0.2489; neighbours 3 F at 2.49–2.90 Å, 4 O at 2.77–2.84 Å
Li ×1 at 0.7753 0.7125 0.8502; neighbours 1 F at 1.77 Å, 3 O at 1.92–1.98 Å
S ×1 at 0.2528 0.6424 0.5923; neighbours 2 O at 1.46 Å, 1 F at 1.71 Å
S ×1 at 0.7703 0.4171 0.3315; neighbours 2 O at 1.50–1.52 Å
O ×1 at 0.5085 0.6906 0.6496; neighbours 1 S at 1.46 Å, 1 Li at 1.98 Å, 2 K at 2.80–3.22 Å
O ×1 at 0.8595 0.4337 0.1091; neighbours 1 S at 1.52 Å, 1 Li at 1.92 Å, 1 K at 2.78 Å
O ×1 at 0.5282 0.2833 0.4057; neighbours 1 S at 1.50 Å, 2 K at 2.63–2.84 Å
O ×1 at 0.0510 0.7798 0.6295; neighbours 1 S at 1.47 Å, 1 Li at 1.96 Å, 2 K at 2.72–2.77 Å
F ×1 at 0.7466 0.9508 0.8978; neighbours 1 Li at 1.77 Å, 3 K at 2.49–2.76 Å
F ×1 at 0.2629 0.7921 0.3074; neighbours 1 S at 1.71 Å, 3 K at 2.76–3.21 Å
Volume 206.2 Å³ per formula unit, formation energy -1.934 eV/atom

---

Li9Mn3P8O29
Space group Cc (No. 9), 196 atoms in the conventional cell
Cell: a = 16.699 Å, b = 9.650 Å, c = 13.464 Å, β = 92.41 °
Li ×4 at 0.1303 0.2467 0.0593; neighbours 5 O at 1.96–2.18 Å
Li ×4 at 0.0399 0.2751 0.5643; neighbours 4 O at 1.92–1.95 Å
Li ×4 at 0.3382 0.4359 0.5580; neighbours 4 O at 1.90–2.12 Å
Li ×4 at 0.1764 0.4875 0.8862; neighbours 4 O at 1.85–2.23 Å
Li ×4 at 0.8769 0.2411 0.4441; neighbours 5 O at 1.95–2.31 Å
Li ×4 at 0.9555 0.2775 0.9337; neighbours 4 O at 1.88–1.98 Å
Li ×4 at 0.6598 0.4311 0.9409; neighbours 4 O at 1.92–2.04 Å
Li ×4 at 0.8253 0.4933 0.6162; neighbours 4 O at 1.88–2.21 Å
Li ×4 at 0.0179 0.0446 0.0011; neighbours 4 O at 2.04–2.12 Å
Mn ×4 at 0.2156 0.2250 0.2675; neighbours 6 O at 1.89–2.13 Å
Mn ×4 at 0.7840 0.2260 0.2370; neighbours 6 O at 1.87–2.12 Å
Mn ×4 at 0.9988 0.4257 0.7477; neighbours 6 O at 1.90–2.23 Å
P ×4 at 0.8778 0.7962 0.1607; neighbours 4 O at 1.49–1.58 Å
P ×4 at 0.9594 0.7164 0.6491; neighbours 4 O at 1.51–1.59 Å
P ×4 at 0.6497 0.5552 0.6513; neighbours 4 O at 1.50–1.59 Å
P ×4 at 0.8302 0.4971 0.3762; neighbours 4 O at 1.51–1.56 Å
P ×4 at 0.1147 0.2016 0.8404; neighbours 4 O at 1.51–1.58 Å
P ×4 at 0.0428 0.2897 0.3463; neighbours 4 O at 1.49–1.59 Å
P ×4 at 0.3521 0.4525 0.3481; neighbours 4 O at 1.51–1.60 Å
P ×4 at 0.1687 0.5004 0.6270; neighbours 4 O at 1.51–1.56 Å
O ×4 at 0.1250 0.7792 0.8573; neighbours 1 P at 1.53 Å, 1 Li at 1.92 Å, 1 Mn at 1.98 Å
O ×4 at 0.8782 0.7843 0.6369; neighbours 1 P at 1.51 Å, 1 Li at 1.91 Å, 1 Mn at 2.12 Å
O ×4 at 0.0014 0.7750 0.7486; neighbours 2 P at 1.59 Å
O ×4 at 0.9925 0.7426 0.9323; neighbours 1 P at 1.49 Å, 2 Li at 1.92–1.95 Å
O ×4 at 0.9549 0.7112 0.1586; neighbours 1 P at 1.53 Å, 1 Mn at 1.91 Å, 1 Li at 1.95 Å
O ×4 at 0.8087 0.7011 0.1856; neighbours 1 P at 1.52 Å, 1 Mn at 1.96 Å, 1 Li at 2.12 Å
O ×4 at 0.0951 0.0987 0.5645; neighbours 1 P at 1.51 Å, 3 Li at 1.94–2.05 Å
O ×4 at 0.0113 0.2458 0.0643; neighbours 1 P at 1.51 Å, 3 Li at 1.98–2.12 Å
O ×4 at 0.0369 0.2846 0.8369; neighbours 1 P at 1.53 Å, 1 Mn at 1.91 Å, 1 Li at 1.92 Å
O ×4 at 0.1863 0.2939 0.8280; neighbours 1 P at 1.51 Å, 1 Li at 2.03 Å, 1 Mn at 2.09 Å
O ×4 at 0.1647 0.3667 0.1914; neighbours 1 P at 1.55 Å, 1 Mn at 1.89 Å, 1 Li at 2.18 Å
O ×4 at 0.2706 0.3850 0.3559; neighbours 1 P at 1.52 Å, 1 Li at 2.05 Å, 1 Mn at 2.13 Å
O ×4 at 0.3667 0.3738 0.0654; neighbours 1 P at 1.49 Å, 2 Li at 1.90–1.99 Å
O ×4 at 0.3916 0.4045 0.2479; neighbours 2 P at 1.58 Å
O ×4 at 0.3439 0.3915 0.8383; neighbours 1 P at 1.52 Å, 1 Li at 1.98 Å, 1 Mn at 2.01 Å
O ×4 at 0.0982 0.4068 0.6490; neighbours 1 P at 1.52 Å, 1 Li at 1.94 Å, 1 Mn at 2.18 Å
O ×4 at 0.0554 0.4446 0.3297; neighbours 1 P at 1.53 Å, 1 Mn at 1.90 Å, 1 Li at 2.23 Å
O ×4 at 0.2488 0.4233 0.6542; neighbours 1 P at 1.56 Å, 1 Mn at 1.90 Å, 1 Li at 2.02 Å
O ×4 at 0.1686 0.4510 0.0205; neighbours 1 P at 1.51 Å, 2 Li at 1.85–2.14 Å
O ×4 at 0.4097 0.5888 0.9326; neighbours 1 P at 1.51 Å, 3 Li at 1.97–2.12 Å
O ×4 at 0.8355 0.3700 0.3065; neighbours 1 P at 1.55 Å, 1 Mn at 1.87 Å, 1 Li at 2.31 Å
O ×4 at 0.7310 0.3723 0.1506; neighbours 1 P at 1.53 Å, 1 Mn at 2.01 Å, 1 Li at 2.11 Å
O ×4 at 0.6168 0.3840 0.4340; neighbours 1 P at 1.51 Å, 3 Li at 1.92–2.11 Å
O ×4 at 0.6064 0.4034 0.2500; neighbours 2 P at 1.58 Å
O ×4 at 0.6590 0.4004 0.6552; neighbours 1 P at 1.50 Å, 1 Li at 1.96 Å, 1 Mn at 2.13 Å
O ×4 at 0.9009 0.4100 0.8546; neighbours 1 P at 1.52 Å, 1 Li at 1.88 Å, 1 Mn at 2.23 Å
O ×4 at 0.9479 0.4397 0.1627; neighbours 1 P at 1.53 Å, 1 Mn at 1.91 Å, 1 Li at 2.21 Å
O ×4 at 0.7499 0.4242 0.8520; neighbours 1 P at 1.56 Å, 1 Mn at 1.91 Å, 1 Li at 1.96 Å
O ×4 at 0.8298 0.4442 0.4817; neighbours 1 P at 1.51 Å, 2 Li at 1.88–2.18 Å
Volume 541.9 Å³ per formula unit, formation energy -2.544 eV/atom